Mixtures of solids and their lowest-energy products at 0 K (computed, machine-learned potential)

TcCl4 + WCl6: no products of lower energy found
3 PdO + 2 Sc -> 3 Pd + Sc2O3   -16.42 ± 0.16 eV
SnF4 + 2 Ba -> Sn + 2 BaF2   -12.25 ± 0.14 eV
PrCl3 + AsCl3: no products of lower energy found
9 EuCl3 + 7 In -> 9 EuCl2 + In7Cl9   -7.58 ± 0.8 eV
2 BaF2 + ZrF4 -> Ba2ZrF8   -1.00 ± 0.08 eV

TcCl4 + DyCl3: no products of lower energy found
EuI2 + In: no products of lower energy found
6 Nd2Te3 + 9 Zr ⟶ 12 NdTe + 2 Zr2Te + Zr5Te4   -2.65 ± 1.5 eV
2 HfO2 + Sm2O3 ⟶ Sm2Hf2O7   -0.59 ± 0.18 eV
Li2Te + Cr2Te3: no products of lower energy found
TiBr4 + Cu ⟶ CuBr + TiBr3   -0.34 ± 0.12 eV

TcCl4 + CuCl2: no products of lower energy found
TaCl5 + WCl4: no products of lower energy found
MnO + Fe: no products of lower energy found
CaBr2 + SbBr3: no products of lower energy found
AsI3 + HgI2: no products of lower energy found
DyCl3 + Ga: no products of lower energy found
MoO2 + 2 Cs2O -> 2 Cs + Cs2MoO4   -61 ± 4 kcal/mol
CrO3 + 2 Dy -> Cr + Dy2O3   -307 ± 3 kcal/mol
10 PbTe + 7 Al -> 10 Pb + Al7Te10   -60 ± 20 kcal/mol
3 Np2Se5 + 15 NiSe -> 5 Ni3Se4 + 2 Np3Se5   -6 ± 30 kcal/mol

TcCl4 + CdCl2: no products of lower energy found

NbCl5 + UCl6: no products of lower energy found

InBr3 + MgBr2: no products of lower energy found

HfCl4 + 2 Sm -> Hf + 2 SmCl2
Formation energies (kJ/mol): HfCl4 -1003; Sm 0; Hf 0; SmCl2 -802.
ΔE = 1×(0) + 2×(-802) − 1×(-1003) − 2×(0) = -601 ± 13 kJ/mol

AuCl3 + RuCl3: no products of lower energy found

SiCl4 + 2 Ca -> Si + 2 CaCl2
Formation energies (kJ/mol): SiCl4 -714; Ca 0; Si 0; CaCl2 -801.
ΔE = 1×(0) + 2×(-801) − 1×(-714) − 2×(0) = -888 ± 13 kJ/mol

H2O + Cd: no products of lower energy found

TlF3 + La -> Tl + LaF3
Formation energies (kJ/mol): TlF3 -734.2; La 0.0; Tl 0.0; LaF3 -1724.6.
ΔE = 1×(0.0) + 1×(-1724.6) − 1×(-734.2) − 1×(0.0) ≈ -990 ± 10 kJ/mol

Ho2Se3 + Bi2Se3: no products of lower energy found

Sb2Se3 + Cs2Se -> 2 CsSbSe2
Formation energies (kJ/mol): Sb2Se3 -134.18; Cs2Se -373.93; CsSbSe2 -316.75.
ΔE = 2×(-316.75) − 1×(-134.18) − 1×(-373.93) ≈ -125 ± 20 kJ/mol

Relaxed crystal structures (±0.05 eV per atom)

Cs4Tc6S13
Space group C2/c (No. 15), 92 atoms in the conventional cell
Cell: a = 9.937 Å, b = 16.999 Å, c = 13.548 Å, β = 101.01 °
Cs ×8 at 0.2150 0.1233 0.9167; neighbours 11 S at 3.30–4.12 Å
Cs ×8 at 0.2979 0.9790 0.7240; neighbours 10 S at 3.26–4.50 Å
Tc ×8 at 0.6507 0.6576 0.4752; neighbours 5 S at 2.37–2.53 Å, 4 Tc at 2.59–2.62 Å
Tc ×8 at 0.3584 0.7965 0.1097; neighbours 5 S at 2.36–2.42 Å, 4 Tc at 2.59–2.62 Å
Tc ×8 at 0.3672 0.7837 0.9209; neighbours 5 S at 2.38–2.43 Å, 4 Tc at 2.59–2.60 Å
S ×8 at 0.3672 0.9096 0.0031; neighbours 3 Tc at 2.40–2.42 Å, 4 Cs at 3.72–4.12 Å
S ×8 at 0.3341 0.6787 0.1967; neighbours 3 Tc at 2.36–2.39 Å, 1 Cs at 3.26 Å
S ×4 at 0.5000 0.8636 0.2500; neighbours 2 Tc at 2.42 Å, 4 Cs at 3.32–3.95 Å
S ×8 at 0.3519 0.6556 0.8492; neighbours 3 Tc at 2.38–2.40 Å, 3 Cs at 3.41–3.59 Å
S ×8 at 0.5469 0.2609 0.5525; neighbours 3 Tc at 2.37–2.39 Å, 2 Cs at 3.30–3.35 Å
S ×8 at 0.4561 0.8176 0.6734; neighbours 1 S at 2.09 Å, 1 Tc at 2.43 Å, 4 Cs at 3.30–3.96 Å
S ×8 at 0.5060 0.4650 0.9358; neighbours 1 S at 2.13 Å, 1 Tc at 2.53 Å, 5 Cs at 3.37–4.50 Å
Volume 561.6 Å³ per formula unit, formation energy -21.63 eV per formula unit

H8SbN2F5
Space group P1 (No. 1), 32 atoms in the conventional cell
Cell: a = 6.449 Å, b = 6.755 Å, c = 7.689 Å, α = 90.33 °, β = 112.43 °, γ = 90.15 °
Sb ×1 at 0.0837 0.2379 0.1680; neighbours 5 F at 1.96–2.12 Å
Sb ×1 at 0.9184 0.7415 0.8350; neighbours 5 F at 1.95–2.13 Å
H ×1 at 0.5541 0.2881 0.9593; neighbours 1 N at 1.03 Å
H ×1 at 0.4498 0.7862 0.0326; neighbours 1 N at 1.03 Å
H ×1 at 0.6196 0.2034 0.3990; neighbours 1 N at 1.02 Å
H ×1 at 0.1063 0.7649 0.5187; neighbours 1 N at 1.02 Å
H ×1 at 0.3806 0.7044 0.6028; neighbours 1 N at 1.02 Å
H ×1 at 0.8939 0.2667 0.4821; neighbours 1 N at 1.02 Å
H ×1 at 0.7178 0.3873 0.5576; neighbours 1 N at 1.02 Å
H ×1 at 0.2235 0.6478 0.3834; neighbours 1 N at 1.03 Å
H ×1 at 0.7772 0.1525 0.6187; neighbours 1 N at 1.03 Å
H ×1 at 0.2831 0.8840 0.4423; neighbours 1 N at 1.02 Å
H ×1 at 0.3522 0.1145 0.8534; neighbours 1 N at 1.03 Å
H ×1 at 0.2902 0.3570 0.8232; neighbours 1 N at 1.03 Å
H ×1 at 0.7074 0.8571 0.1834; neighbours 1 N at 1.03 Å
H ×1 at 0.6508 0.6145 0.1399; neighbours 1 N at 1.03 Å
H ×1 at 0.4560 0.2538 0.7284; neighbours 1 N at 1.01 Å
H ×1 at 0.5297 0.7413 0.2599; neighbours 1 N at 1.01 Å
N ×1 at 0.4140 0.2527 0.8428; neighbours 4 H at 1.01–1.03 Å
N ×1 at 0.5840 0.7496 0.1525; neighbours 4 H at 1.01–1.03 Å
N ×1 at 0.7536 0.2536 0.5131; neighbours 4 H at 1.02 Å
N ×1 at 0.2467 0.7514 0.4879; neighbours 4 H at 1.02 Å
F ×1 at 0.1487 0.2889 0.4345; neighbours 1 Sb at 1.96 Å
F ×1 at 0.8526 0.7810 0.5676; neighbours 1 Sb at 1.95 Å
F ×1 at 0.2848 0.4922 0.2249; neighbours 1 Sb at 2.09 Å
F ×1 at 0.0743 0.5019 0.7744; neighbours 1 Sb at 2.05 Å
F ×1 at 0.3675 0.0641 0.2893; neighbours 1 Sb at 2.08 Å
F ×1 at 0.2130 0.8949 0.8477; neighbours 1 Sb at 2.13 Å
F ×1 at 0.6318 0.5687 0.7188; neighbours 1 Sb at 2.07 Å
F ×1 at 0.7923 0.3964 0.1489; neighbours 1 Sb at 2.12 Å
F ×1 at 0.7204 0.9959 0.7754; neighbours 1 Sb at 2.09 Å
F ×1 at 0.9221 0.0059 0.2343; neighbours 1 Sb at 2.05 Å
Volume 154.8 Å³ per formula unit, formation energy -20.89 eV per formula unit

Relaxed crystal structures (±0.05 eV/atom)

### LiDy2Tc
Space group Fm-3m (No. 225), 16 atoms in the conventional cell
Cell: a = 6.925 Å
Li ×4 at 0.0000 0.0000 0.0000
Dy ×8 at 0.2500 0.2500 0.2500
Tc ×4 at 0.0000 0.0000 0.5000
Volume 83.0 Å³ per formula unit, formation energy 0.010 eV/atom

### Cs2Li3Br5
Space group C2/m (No. 12), 20 atoms in the conventional cell
Cell: a = 15.539 Å, b = 4.293 Å, c = 9.942 Å, β = 115.16 °
Cs ×4 at 0.1875 0.0000 0.2266
Li ×4 at 0.9512 0.5000 0.2064
Li ×2 at 0.5000 0.5000 0.5000
Br ×4 at 0.0987 0.5000 0.4387
Br ×4 at 0.1337 0.0000 0.8008
Br ×2 at 0.0000 0.5000 0.0000
Volume 300.1 Å³ per formula unit, formation energy -1.900 eV/atom

### Sc2AgAu
Space group Fm-3m (No. 225), 16 atoms in the conventional cell
Cell: a = 6.746 Å
Sc ×8 at 0.7500 0.7500 0.2500
Ag ×4 at 0.5000 0.0000 0.0000
Au ×4 at 0.0000 0.0000 0.0000
Volume 76.7 Å³ per formula unit, formation energy -0.538 eV/atom

Crystal structures of Eu3Tc (±7 meV/atom)

A) Immm, 111.9 Å³ per formula unit, relative energy 0 meV/atom; a = 5.363 Å, b = 5.450 Å, c = 7.657 Å
   Eu (0.000, 0.000, 0.248): 4 Tc at 3.28–3.34 Å, 10 Eu at 3.31–3.87 Å
   Eu (0.500, 0.000, 0.500): 8 Eu at 3.31 Å, 6 Tc at 3.82 Å
   Tc (0.000, 0.500, 0.500): 14 Eu at 3.28–3.83 Å
B) I4mm, 111.6 Å³ per formula unit, relative energy 0 meV/atom; a = 5.405 Å, c = 7.641 Å
   Eu (0.500, 0.000, 0.500): 4 Tc at 3.30 Å, 10 Eu at 3.31–3.82 Å
   Eu (0.000, 0.000, 0.750): 8 Eu at 3.31 Å, 6 Tc at 3.81–3.84 Å
   Tc (0.000, 0.000, 0.252): 14 Eu at 3.30–3.84 Å

Mixtures of solids and their lowest-energy products at 0 K

TcF4 + InF3: no products of lower energy found

YI3 + Zn: no products of lower energy found

3 CeSe2 + 4 La → Ce + 2 CeSe + 4 LaSe
Formation energies (eV): CeSe2 -5.895; La 0.000; Ce 0.000; CeSe -4.338; LaSe -4.423.
ΔE = 1×(0.000) + 2×(-4.338) + 4×(-4.423) − 3×(-5.895) − 4×(0.000) ≈ -8.68 ± 0.5 eV

30 Ce2Se3 + 15 Bi2Se3 → 2 Bi + 7 Bi4Se3 + 6 Ce10Se19
Formation energies (eV): Ce2Se3 -11.2487; Bi2Se3 -1.5285; Bi 0.0000; Bi4Se3 -1.6592; Ce10Se19 -58.6284.
ΔE = 2×(0.0000) + 7×(-1.6592) + 6×(-58.6284) − 30×(-11.2487) − 15×(-1.5285) ≈ -3.00 ± 1.5 eV

3 TcF4 + 4 In ⟶ 3 Tc + 4 InF3   -13.46 ± 0.4 eV
YbF3 + BiF3: no products of lower energy found

Median bond lengths in relaxed crystals

bond  neighbours  average length, median (Å)  average length, middle 80% (Å)  crystals  example
Tc–F  6           1.93                        1.81–2.01                       8         TcF4